Relaxed crystal structure (calculated, ±5 kJ/mol per atom)

### K3Mg18Pb11
Space group P6_3/m (No. 176), 64 atoms in the conventional cell
Cell: a = 11.901 Å, c = 13.708 Å
K ×4; neighbours 6 Pb at 3.62–3.65 Å, 12 Mg at 3.83–4.17 Å, 2 K at 4.55–4.61 Å
K ×2; neighbours 6 Pb at 3.63 Å, 12 Mg at 3.83–4.29 Å, 2 K at 4.55 Å
Mg ×6; neighbours 5 Pb at 3.00–3.09 Å, 5 Mg at 3.38–3.51 Å, 1 K at 4.29 Å
Mg ×12; neighbours 4 Pb at 2.88–3.00 Å, 4 Mg at 3.26–3.51 Å, 1 K at 4.07 Å
Mg ×6; neighbours 4 Pb at 2.91–2.97 Å, 5 Mg at 3.31–3.43 Å, 3 K at 3.83–4.19 Å
Mg ×12; neighbours 4 Pb at 2.94–2.99 Å, 5 Mg at 3.26–3.43 Å, 3 K at 3.83–4.17 Å
Pb ×4; neighbours 6 Mg at 2.88–3.08 Å, 2 Pb at 3.33–3.53 Å
Pb ×12; neighbours 7 Mg at 2.94–3.09 Å, 2 K at 3.63–3.65 Å
Pb ×6; neighbours 7 Mg at 2.91–3.00 Å, 2 K at 3.62 Å
Volume 840.8 Å³ per formula unit, formation energy -682 kJ/mol